## Relaxed crystal structure (computed, ±0.7 kcal/mol per atom)

### Zn2Bi3O8
Space group P1 (No. 1), 26 atoms in the conventional cell
Cell: a = 6.797 Å, b = 7.087 Å, c = 8.187 Å, α = 83.04 °, β = 87.01 °, γ = 65.44 °
Zn ×1 at 0.4299 0.1850 0.9598; neighbours 5 O at 2.00–2.13 Å
Zn ×1 at 0.7143 0.5483 0.5251; neighbours 4 O at 1.90–2.12 Å
Zn ×1 at 0.2562 0.5076 0.5779; neighbours 4 O at 1.90–2.12 Å
Zn ×1 at 0.5937 0.7307 0.1467; neighbours 4 O at 1.93–2.04 Å
Bi ×1 at 0.3701 0.7931 0.7691; neighbours 6 O at 2.07–2.17 Å
Bi ×1 at 0.1701 0.0956 0.3024; neighbours 6 O at 2.11–2.78 Å
Bi ×1 at 0.9005 0.2933 0.9076; neighbours 6 O at 2.19–2.79 Å
Bi ×1 at 0.1212 0.6312 0.1455; neighbours 5 O at 2.13–2.40 Å
Bi ×1 at 0.6147 0.2500 0.2815; neighbours 6 O at 2.02–2.16 Å
Bi ×1 at 0.8357 0.8727 0.6862; neighbours 7 O at 2.00–2.57 Å
O ×1 at 0.2359 0.0990 0.8222; neighbours 2 Bi at 2.07–2.24 Å, 1 Zn at 2.09 Å
O ×1 at 0.2922 0.8086 0.2019; neighbours 1 Zn at 1.93 Å, 2 Bi at 2.11–2.13 Å
O ×1 at 0.7337 0.4852 0.3041; neighbours 2 Zn at 1.90–1.95 Å, 1 Bi at 2.16 Å
O ×1 at 0.1140 0.7393 0.8867; neighbours 3 Bi at 2.10–2.37 Å
O ×1 at 0.7148 0.0887 0.8441; neighbours 1 Zn at 2.00 Å, 2 Bi at 2.00–2.40 Å
O ×1 at 0.7783 0.1269 0.4955; neighbours 2 Bi at 2.02–2.15 Å
O ×1 at 0.4579 0.4332 0.0653; neighbours 2 Bi at 2.11–2.24 Å, 1 Zn at 2.13 Å
O ×1 at 0.9595 0.5536 0.6467; neighbours 2 Zn at 1.97–2.00 Å, 2 Bi at 2.12–2.77 Å
O ×1 at 0.5616 0.8634 0.5761; neighbours 1 Zn at 2.12 Å, 2 Bi at 2.14 Å
O ×1 at 0.5184 0.0270 0.2010; neighbours 2 Zn at 2.04–2.13 Å, 2 Bi at 2.13–2.34 Å
O ×1 at 0.1434 0.8351 0.5767; neighbours 1 Zn at 2.12 Å, 3 Bi at 2.16–2.78 Å
O ×1 at 0.8940 0.1062 0.1462; neighbours 3 Bi at 2.08–2.30 Å
O ×1 at 0.6475 0.7194 0.9096; neighbours 1 Zn at 1.96 Å, 3 Bi at 2.10–2.79 Å
O ×1 at 0.1293 0.3203 0.0713; neighbours 1 Zn at 2.08 Å, 3 Bi at 2.19–2.33 Å
O ×1 at 0.5084 0.4979 0.6878; neighbours 2 Zn at 1.95–1.99 Å, 1 Bi at 2.08 Å
O ×1 at 0.3048 0.3886 0.3760; neighbours 1 Zn at 1.90 Å, 3 Bi at 2.07–2.73 Å
Volume 178.0 Å³ per formula unit, formation energy -347 kcal/mol

## Relaxed crystal structures (±5 kJ/mol per atom)

FeP4O12
Space group Pnma (No. 62), 68 atoms in the conventional cell
Cell: a = 9.218 Å, b = 9.023 Å, c = 10.182 Å
Fe ×4 at 0.0146 0.2500 0.2052; neighbours 6 O at 1.98–2.00 Å
P ×4 at 0.1889 0.7500 0.3885; neighbours 4 O at 1.49–1.57 Å
P ×8 at 0.2073 0.5485 0.6094; neighbours 4 O at 1.48–1.61 Å
P ×4 at 0.2330 0.2500 0.4836; neighbours 4 O at 1.48–1.58 Å
O ×8 at 0.1065 0.5885 0.7170; neighbours 1 P at 1.48 Å, 1 Fe at 2.00 Å
O ×4 at 0.1096 0.7500 0.9535; neighbours 1 P at 1.48 Å, 1 Fe at 1.98 Å
O ×4 at 0.1097 0.7500 0.2609; neighbours 1 P at 1.49 Å
O ×4 at 0.1304 0.2500 0.3716; neighbours 1 P at 1.48 Å, 1 Fe at 2.00 Å
O ×8 at 0.1386 0.0939 0.1229; neighbours 1 P at 1.48 Å, 1 Fe at 2.00 Å
O ×8 at 0.1438 0.6127 0.4740; neighbours 2 P at 1.57–1.61 Å
O ×4 at 0.1543 0.2500 0.8493; neighbours 1 P at 1.50 Å
O ×8 at 0.1913 0.1207 0.5817; neighbours 2 P at 1.56–1.58 Å
Volume 211.7 Å³ per formula unit, formation energy −3491 kJ/mol

Hf2Tl
Space group I4/mmm (No. 139), 6 atoms in the conventional cell
Cell: a = 3.517 Å, c = 10.699 Å
Hf ×4 at 0.5000 0.5000 0.3338; neighbours 5 Tl at 3.06–3.57 Å, 9 Hf at 3.07–3.56 Å
Tl ×2 at 0.5000 0.5000 0.0000; neighbours 10 Hf at 3.06–3.57 Å, 4 Tl at 3.52 Å
Volume 66.2 Å³ per formula unit, formation energy −41 kJ/mol

Na3CaTaSi2SO12
Space group P1 (No. 1), 40 atoms in the conventional cell
Cell: a = 8.923 Å, b = 8.983 Å, c = 9.024 Å, α = 90.63 °, β = 119.42 °, γ = 117.96 °
Na ×1 at 0.5378 0.9490 0.7407; neighbours 7 O at 2.32–2.99 Å
Na ×1 at 0.0272 0.1945 0.4263; neighbours 7 O at 2.21–2.98 Å
Na ×1 at 0.7976 0.7044 0.6089; neighbours 7 O at 2.28–3.00 Å
Na ×1 at 0.5141 0.1283 0.2896; neighbours 6 O at 2.27–2.59 Å
Na ×1 at 0.8902 0.5625 0.3299; neighbours 5 O at 2.19–3.02 Å
Na ×1 at 0.0304 0.1124 0.0475; neighbours 5 O at 2.23–2.66 Å
Ca ×1 at 0.7657 0.3469 0.6666; neighbours 6 O at 2.16–2.51 Å
Ca ×1 at 0.7120 0.8337 0.1439; neighbours 6 O at 2.13–2.43 Å
Ta ×1 at 0.2976 0.6485 0.3538; neighbours 6 O at 1.90–2.09 Å
Ta ×1 at 0.3020 0.1576 0.8575; neighbours 6 O at 1.91–2.10 Å
Si ×1 at 0.2356 0.9776 0.4572; neighbours 4 O at 1.57–1.73 Å
Si ×1 at 0.8042 0.2655 0.0512; neighbours 4 O at 1.58–1.68 Å
Si ×1 at 0.7991 0.9972 0.5576; neighbours 4 O at 1.57–1.71 Å
Si ×1 at 0.5048 0.4543 0.2292; neighbours 4 O at 1.57–1.70 Å
S ×1 at 0.4573 0.5187 0.7173; neighbours 4 O at 1.43–1.52 Å
S ×1 at 0.2311 0.7724 0.9814; neighbours 4 O at 1.43–1.51 Å
O ×1 at 0.5936 0.4852 0.7048; neighbours 1 S at 1.43 Å, 1 Na at 2.48 Å, 1 Ca at 2.51 Å
O ×1 at 0.4596 0.1113 0.5113; neighbours 1 Si at 1.57 Å, 1 Ca at 2.16 Å, 2 Na at 2.27–2.55 Å
O ×1 at 0.8284 0.2344 0.8932; neighbours 1 Si at 1.58 Å, 1 Ca at 2.23 Å, 2 Na at 2.32–2.41 Å
O ×1 at 0.8012 0.8904 0.4199; neighbours 1 Si at 1.57 Å, 1 Ca at 2.18 Å, 2 Na at 2.40–2.50 Å
O ×1 at 0.3483 0.7214 0.9551; neighbours 1 S at 1.43 Å, 1 Ca at 2.43 Å
O ×1 at 0.6178 0.5671 0.1441; neighbours 1 Si at 1.57 Å, 1 Ca at 2.13 Å, 1 Na at 2.19 Å
O ×1 at 0.3777 0.5262 0.2671; neighbours 1 Si at 1.70 Å, 1 Ta at 1.90 Å, 1 Na at 3.00 Å
O ×1 at 0.5822 0.8406 0.5411; neighbours 1 Si at 1.71 Å, 1 Ta at 1.97 Å, 2 Na at 2.32–2.58 Å
O ×1 at 0.2811 0.7852 0.1690; neighbours 1 S at 1.51 Å, 1 Ta at 2.07 Å, 1 Na at 2.59 Å
O ×1 at 0.2397 0.0258 0.6456; neighbours 1 Si at 1.73 Å, 1 Ta at 1.91 Å, 2 Na at 2.79–2.98 Å
O ×1 at 0.5906 0.2626 0.9808; neighbours 1 Si at 1.67 Å, 1 Ta at 1.91 Å, 1 Na at 3.02 Å
O ×1 at 0.3255 0.3704 0.7591; neighbours 1 S at 1.51 Å, 1 Ta at 2.08 Å, 1 Na at 2.59 Å
O ×1 at 0.6618 0.4434 0.4141; neighbours 1 Si at 1.61 Å, 3 Na at 2.28–2.45 Å, 1 Ca at 2.35 Å
O ×1 at 0.8171 0.1775 0.5309; neighbours 1 Si at 1.58 Å, 1 Ca at 2.28 Å, 2 Na at 2.31–2.43 Å
O ×1 at 0.0121 0.6553 0.8514; neighbours 1 S at 1.45 Å, 1 Na at 2.31 Å, 1 Ca at 2.42 Å
O ×1 at 0.0588 0.9765 0.2834; neighbours 1 Si at 1.58 Å, 1 Ca at 2.29 Å, 2 Na at 2.43–2.53 Å
O ×1 at 0.7876 0.1110 0.1383; neighbours 1 Si at 1.58 Å, 3 Na at 2.21–2.99 Å, 1 Ca at 2.26 Å
O ×1 at 0.5605 0.6927 0.8356; neighbours 1 S at 1.44 Å, 1 Ca at 2.41 Å, 1 Na at 2.53 Å
O ×1 at 0.2964 0.5042 0.5338; neighbours 1 S at 1.52 Å, 1 Ta at 2.09 Å, 1 Na at 2.42 Å
O ×1 at 0.2130 0.7793 0.4439; neighbours 1 Si at 1.69 Å, 1 Ta at 2.01 Å, 2 Na at 2.22–2.46 Å
O ×1 at 0.0071 0.4630 0.2041; neighbours 1 Si at 1.68 Å, 1 Ta at 1.94 Å, 1 Na at 2.28 Å
O ×1 at 0.0048 0.0414 0.7586; neighbours 1 Si at 1.69 Å, 1 Ta at 1.99 Å, 2 Na at 2.55–2.57 Å
O ×1 at 0.2963 0.9575 0.9780; neighbours 1 S at 1.49 Å, 1 Ta at 2.10 Å, 1 Na at 2.40 Å
O ×1 at 0.3321 0.2542 0.0781; neighbours 1 Si at 1.66 Å, 1 Ta at 2.00 Å, 2 Na at 2.23–2.51 Å
Volume 264.2 Å³ per formula unit, formation energy −5023 kJ/mol